# Polymorphs of Li2SrIn (calculated, ±7 meV/atom)

A) Fm-3m, 96.7 Å³ per formula unit, energy above the lowest 0 meV/atom
   Sr: 8 Li at 3.15 Å, 6 In at 3.64 Å
   Li: 4 In at 3.15 Å, 4 Sr at 3.15 Å
   In: 8 Li at 3.15 Å, 6 Sr at 3.64 Å
B) Cm, 113.3 Å³ per formula unit, energy above the lowest 33 meV/atom
   Sr: 7 Li at 3.25–3.84 Å, 4 In at 3.46–3.54 Å, 6 Sr at 4.81 Å
   Li: 3 Li at 2.84 Å, 3 In at 2.97 Å, 4 Sr at 3.25–3.68 Å
   Li: 3 In at 2.81 Å, 3 Li at 2.84 Å, 3 Sr at 3.83 Å
   In: 6 Li at 2.81–2.97 Å, 4 Sr at 3.46–3.54 Å

# Sr2InLO6, L = V, Nb and Ta, space group Fm-3m (No. 225) (±0.7 kcal/mol per atom)

| compound | a (Å) | formation energy from the elements (kcal/mol) |
| --- | --- | --- |
| Sr2InVO6 | 7.921 | -618 |
| Sr2InNbO6 | 8.127 | -671 |
| Sr2InTaO6 | 8.132 | -692 |

# Sr2QIn, Q = Zn, Cd and Hg, space group Fm-3m (No. 225) (±1.2 kcal/mol per atom)

compound  a (Å)  volume per formula unit (Å³)  energy of formation (kcal/mol)
Sr2ZnIn   7.943  125.3                         -29
Sr2CdIn   8.043  130.1                         -37
Sr2HgIn   7.977  126.9                         -49

# Polymorphs of SrIn4 (±3 kJ/mol)

1) I4/mmm, 140.1 Å³ per formula unit, energy above the lowest 3.6 kJ/mol; a = 4.838 Å, c = 11.966 Å
   Sr (0.500, 0.500, 0.500): 16 In at 3.68–3.85 Å, 4 Sr at 4.84 Å
   In (0.500, 0.000, 0.250): 8 In at 2.91–3.42 Å, 4 Sr at 3.85 Å
   In (0.000, 0.000, 0.386): 5 In at 2.73–2.91 Å, 4 Sr at 3.68 Å
2) C2/m, 136.4 Å³ per formula unit, energy above the lowest 0.0 kJ/mol; a = 11.997 Å, b = 5.083 Å, c = 9.857 Å, β = 114.8 °
   Sr (0.662, 0.500, 0.211): 15 In at 3.47–3.90 Å, 1 Sr at 4.33 Å
   In (0.339, 0.500, 0.142): 4 In at 2.91–3.03 Å, 4 Sr at 3.47–3.64 Å
   In (0.431, 0.000, 0.597): 5 In at 2.90–3.23 Å, 3 Sr at 3.62–3.83 Å
   In (0.572, 0.000, 0.918): 5 In at 2.83–3.03 Å, 5 Sr at 3.60–3.90 Å
   In (0.150, 0.000, 0.558): 5 In at 2.91–3.30 Å, 3 Sr at 3.48–3.53 Å